# Crystal structures (computed, machine-learned potential, ±0.7 kcal/mol per atom)

MgXe2As2F16
Space group Pbam (No. 55), 42 atoms in the conventional cell
Cell: a = 9.073 Å, b = 14.211 Å, c = 5.365 Å
Mg ×2 at 0.5000 0.0000 0.0000; neighbours 6 F at 1.90–2.02 Å
As ×4 at 0.7648 0.5766 0.5000; neighbours 6 F at 1.70–1.77 Å
Xe ×4 at 0.1463 0.1658 0.0000; neighbours 2 F at 1.93–2.08 Å
F ×8 at 0.3638 0.4247 0.2698; neighbours 1 As at 1.70 Å
F ×8 at 0.5935 0.0785 0.7277; neighbours 1 As at 1.77 Å, 1 Mg at 2.02 Å
F ×4 at 0.5246 0.7469 0.0000; neighbours 1 Xe at 1.93 Å
F ×4 at 0.2717 0.8036 0.5000; neighbours 1 As at 1.70 Å
F ×4 at 0.7244 0.9568 0.5000; neighbours 1 As at 1.71 Å
F ×4 at 0.6686 0.9201 0.0000; neighbours 1 Mg at 1.90 Å, 1 Xe at 2.08 Å
Volume 345.9 Å³ per formula unit, formation energy -979 kcal/mol

---

MnAs2F12
Space group I-42d (No. 122), 60 atoms in the conventional cell
Cell: a = 7.433 Å, c = 15.189 Å
Mn ×4 at 0.0000 0.5000 0.2500; neighbours 8 F at 2.14–2.34 Å
As ×8 at 0.5000 0.5000 0.2806; neighbours 6 F at 1.68–1.76 Å
F ×16 at 0.5452 0.6601 0.2059; neighbours 1 As at 1.68 Å
F ×16 at 0.1508 0.5413 0.1161; neighbours 1 As at 1.74 Å, 1 Mn at 2.34 Å
F ×16 at 0.0641 0.2724 0.0336; neighbours 1 As at 1.76 Å, 1 Mn at 2.14 Å
Volume 209.8 Å³ per formula unit, formation energy -838 kcal/mol